# Relaxed crystal structures (calculated, machine-learned potential, ±0.03 eV/atom)

### Li3Bi2P3O12
Space group P2_1/c (No. 14), 80 atoms in the conventional cell
Cell: a = 8.866 Å, b = 8.874 Å, c = 15.572 Å, β = 121.28 °
Li ×4 at 0.4104 0.2208 0.6859
Li ×4 at 0.0187 0.2601 0.3281
Li ×4 at 0.1800 0.0541 0.7959
Bi ×4 at 0.1677 0.9193 0.4266
Bi ×4 at 0.3657 0.5439 0.5984
P ×4 at 0.5843 0.7436 0.5155
P ×4 at 0.2778 0.5895 0.1728
P ×4 at 0.0610 0.1269 0.1528
O ×4 at 0.0100 0.5239 0.6763
O ×4 at 0.5325 0.8060 0.9088
O ×4 at 0.3680 0.7406 0.1858
O ×4 at 0.4368 0.6600 0.0117
O ×4 at 0.4143 0.0289 0.7448
O ×4 at 0.2373 0.3840 0.6549
O ×4 at 0.3896 0.1033 0.9202
O ×4 at 0.7983 0.4795 0.9329
O ×4 at 0.8703 0.4036 0.8054
O ×4 at 0.0864 0.8171 0.9542
O ×4 at 0.0771 0.2538 0.2239
O ×4 at 0.7578 0.8304 0.5644
Volume 261.8 Å³ per formula unit, formation energy -2.288 eV/atom

---

### LiBiP2O7
Space group P2_1/c (No. 14), 44 atoms in the conventional cell
Cell: a = 6.896 Å, b = 9.378 Å, c = 9.455 Å, β = 109.85 °
Li ×4 at 0.3145 0.3906 0.2839
Bi ×4 at 0.2423 0.0056 0.2438
P ×4 at 0.1303 0.2470 0.4716
P ×4 at 0.3083 0.6776 0.0867
O ×4 at 0.7190 0.6491 0.0654
O ×4 at 0.1239 0.3948 0.4055
O ×4 at 0.0887 0.6697 0.1103
O ×4 at 0.2731 0.8464 0.4223
O ×4 at 0.1692 0.2483 0.1385
O ×4 at 0.4234 0.5565 0.1916
O ×4 at 0.6012 0.3231 0.3608
Volume 143.8 Å³ per formula unit, formation energy -2.284 eV/atom


# Relaxed crystal structures (±0.03 eV per atom)

Li9Bi3P8O29
Space group P-3c1 (No. 165), 98 atoms in the conventional cell
Cell: a = 10.096 Å, c = 13.944 Å
Li ×12 at 0.8920 0.6724 0.9386; neighbours 4 O at 1.89–2.13 Å
Li ×4 at 0.3333 0.6667 0.3829; neighbours 4 O at 1.74–2.05 Å
Li ×2 at 0.0000 0.0000 0.5000; neighbours 6 O at 2.40 Å
Bi ×6 at 0.0000 0.4386 0.2500; neighbours 6 O at 2.25–2.39 Å
P ×12 at 0.2138 0.3050 0.3472; neighbours 4 O at 1.51–1.61 Å
P ×4 at 0.6667 0.3333 0.3855; neighbours 4 O at 1.49–1.56 Å
O ×12 at 0.7635 0.7060 0.1548; neighbours 1 P at 1.53 Å, 1 Li at 1.95 Å, 1 Bi at 2.25 Å
O ×12 at 0.8653 0.5275 0.1533; neighbours 1 P at 1.52 Å, 1 Li at 2.05 Å, 1 Bi at 2.39 Å
O ×6 at 0.7731 0.7731 0.7500; neighbours 2 P at 1.61 Å
O ×12 at 0.7878 0.4935 0.8470; neighbours 1 P at 1.56 Å, 1 Li at 2.03 Å, 1 Bi at 2.33 Å
O ×12 at 0.2160 0.9960 0.5680; neighbours 1 P at 1.51 Å, 3 Li at 1.89–2.40 Å
O ×4 at 0.3333 0.6667 0.5079; neighbours 1 P at 1.49 Å, 1 Li at 1.74 Å
Volume 615.4 Å³ per formula unit, formation energy -116.50 eV per formula unit

LiBiP4O12
Space group P2_1/c (No. 14), 72 atoms in the conventional cell
Cell: a = 10.201 Å, b = 9.192 Å, c = 12.575 Å, β = 126.42 °
Li ×4 at 0.3608 0.4500 0.3850; neighbours 4 O at 1.90–2.21 Å
Bi ×4 at 0.6916 0.2838 1.0000; neighbours 8 O at 2.24–2.86 Å
P ×4 at 0.9946 0.5054 0.2385; neighbours 4 O at 1.48–1.60 Å
P ×4 at 0.6054 0.8883 0.8488; neighbours 4 O at 1.48–1.60 Å
P ×4 at 0.8017 0.1028 0.8189; neighbours 4 O at 1.48–1.60 Å
P ×4 at 0.3033 0.3375 0.9617; neighbours 4 O at 1.49–1.59 Å
O ×4 at 0.6952 0.1614 0.6827; neighbours 1 P at 1.48 Å, 1 Bi at 2.33 Å
O ×4 at 0.3973 0.2422 0.4241; neighbours 1 P at 1.49 Å, 1 Li at 1.95 Å, 1 Bi at 2.56 Å
O ×4 at 0.6324 0.5219 0.9657; neighbours 1 P at 1.49 Å, 1 Bi at 2.24 Å
O ×4 at 0.5622 0.5033 0.4126; neighbours 1 P at 1.50 Å, 2 Li at 1.93–2.21 Å, 1 Bi at 2.86 Å
O ×4 at 0.8345 0.4444 0.6853; neighbours 1 P at 1.48 Å, 1 Li at 1.90 Å, 1 Bi at 2.82 Å
O ×4 at 0.8780 0.6430 0.1675; neighbours 2 P at 1.59 Å
O ×4 at 0.4707 0.8116 0.7297; neighbours 1 P at 1.48 Å, 1 Bi at 2.34 Å
O ×4 at 0.0353 0.9581 0.1556; neighbours 2 P at 1.59 Å
O ×4 at 0.8491 0.1938 0.9339; neighbours 1 P at 1.48 Å, 1 Bi at 2.35 Å
O ×4 at 0.9413 0.1121 0.6384; neighbours 1 P at 1.49 Å, 1 Bi at 2.27 Å
O ×4 at 0.7251 0.5466 0.3216; neighbours 2 P at 1.57–1.59 Å
O ×4 at 0.2725 0.2697 0.5434; neighbours 2 P at 1.58–1.60 Å
Volume 237.2 Å³ per formula unit, formation energy -41.71 eV per formula unit

LiBiP2O7
Space group P-1 (No. 2), 22 atoms in the conventional cell
Cell: a = 6.260 Å, b = 6.778 Å, c = 6.792 Å, α = 94.26 °, β = 90.99 °, γ = 115.25 °
Li ×2 at 0.2525 0.0890 0.2992; neighbours 4 O at 1.94–2.08 Å
Bi ×2 at 0.2048 0.7416 0.8553; neighbours 8 O at 2.24–2.92 Å
P ×2 at 0.7355 0.7572 0.1362; neighbours 4 O at 1.51–1.59 Å
P ×2 at 0.3221 0.6575 0.3657; neighbours 4 O at 1.50–1.61 Å
O ×2 at 0.3788 0.1905 0.0385; neighbours 1 P at 1.51 Å, 1 Li at 2.00 Å, 2 Bi at 2.53–2.92 Å
O ×2 at 0.8493 0.6037 0.0736; neighbours 1 P at 1.53 Å, 2 Bi at 2.31–2.56 Å
O ×2 at 0.0939 0.0301 0.7496; neighbours 1 P at 1.52 Å, 1 Li at 1.98 Å, 1 Bi at 2.48 Å
O ×2 at 0.2937 0.8225 0.2464; neighbours 1 P at 1.50 Å, 1 Li at 1.94 Å, 1 Bi at 2.67 Å
O ×2 at 0.5987 0.2579 0.4182; neighbours 1 P at 1.53 Å, 1 Li at 2.08 Å, 1 Bi at 2.25 Å
O ×2 at 0.5417 0.6200 0.2807; neighbours 2 P at 1.59–1.61 Å
O ×2 at 0.1182 0.4301 0.3481; neighbours 1 P at 1.52 Å, 1 Bi at 2.24 Å
Volume 129.8 Å³ per formula unit, formation energy -25.29 eV per formula unit